## Crystal structures (computed, machine-learned potential, ±5 kJ/mol per atom)

### Li3Cu2F7
Space group P2_1/c (No. 14), 48 atoms in the conventional cell
Cell: a = 7.950 Å, b = 8.175 Å, c = 8.822 Å, β = 111.28 °
Li ×4 at 0.0333 0.6836 0.4564; neighbours 5 F at 1.81–2.34 Å
Li ×4 at 0.2027 0.1707 0.3819; neighbours 4 F at 1.81–1.92 Å
Li ×4 at 0.3745 0.8640 0.4425; neighbours 4 F at 1.84–1.96 Å
Cu ×4 at 0.1900 0.5130 0.1975; neighbours 5 F at 1.88–2.27 Å
Cu ×4 at 0.3625 0.0798 0.1335; neighbours 5 F at 1.83–2.22 Å
F ×4 at 0.0335 0.6604 0.2478; neighbours 2 Li at 1.81–1.85 Å, 1 Cu at 1.90 Å
F ×4 at 0.1734 0.8848 0.5017; neighbours 2 Li at 1.86–1.94 Å, 1 Cu at 1.88 Å
F ×4 at 0.1623 0.9585 0.1135; neighbours 2 Li at 1.81–2.34 Å, 1 Cu at 1.83 Å
F ×4 at 0.2771 0.3955 0.3976; neighbours 2 Cu at 1.91–1.95 Å, 1 Li at 1.92 Å
F ×4 at 0.2006 0.3079 0.0946; neighbours 2 Li at 1.89–2.02 Å, 2 Cu at 1.92–2.22 Å
F ×4 at 0.4198 0.6817 0.3414; neighbours 1 Li at 1.84 Å, 2 Cu at 1.86–2.27 Å
F ×4 at 0.4156 0.0758 0.3658; neighbours 3 Li at 1.91–1.96 Å, 1 Cu at 1.94 Å
Volume 133.6 Å³ per formula unit, formation energy -2864 kJ/mol

### Na2MgSi5O12
Space group P2/c (No. 13), 40 atoms in the conventional cell
Cell: a = 5.251 Å, b = 8.592 Å, c = 9.194 Å, β = 104.64 °
Na ×2 at 0.5000 0.5425 0.2500; neighbours 8 O at 2.37–2.92 Å
Na ×2 at 0.0000 0.9484 0.2500; neighbours 8 O at 2.32–2.66 Å
Mg ×2 at 0.0000 0.3442 0.2500; neighbours 6 O at 1.98–2.20 Å
Si ×4 at 0.1987 0.6647 0.4627; neighbours 4 O at 1.57–1.65 Å
Si ×4 at 0.3183 0.1515 0.5449; neighbours 4 O at 1.61–1.63 Å
Si ×2 at 0.5000 0.1533 0.2500; neighbours 6 O at 1.76–1.82 Å
O ×4 at 0.9144 0.2471 0.9072; neighbours 2 Si at 1.62 Å, 2 Na at 2.33–2.92 Å
O ×4 at 0.1929 0.5065 0.9022; neighbours 1 Si at 1.57 Å, 1 Mg at 1.98 Å, 1 Na at 2.42 Å
O ×4 at 0.6008 0.7663 0.1131; neighbours 2 Si at 1.62–1.65 Å, 2 Na at 2.43–2.66 Å
O ×4 at 0.3005 0.3070 0.1440; neighbours 2 Si at 1.63–1.81 Å, 1 Mg at 2.08 Å, 1 Na at 2.37 Å
O ×4 at 0.7395 0.1559 0.1381; neighbours 2 Si at 1.63–1.82 Å, 1 Mg at 2.20 Å, 1 Na at 2.32 Å
O ×4 at 0.6832 0.9845 0.8761; neighbours 2 Si at 1.61–1.76 Å, 1 Na at 2.33 Å
Volume 200.7 Å³ per formula unit, formation energy -5873 kJ/mol

### CaMn8O13F3
Space group P1 (No. 1), 25 atoms in the conventional cell
Cell: a = 5.428 Å, b = 7.155 Å, c = 7.615 Å, α = 84.51 °, β = 78.90 °, γ = 80.66 °
Ca ×1 at 0.0093 0.6583 0.1935; neighbours 7 O at 2.22–3.13 Å, 1 F at 2.36 Å
Mn ×1 at 0.6461 0.0819 0.6209; neighbours 5 O at 1.79–1.92 Å, 1 F at 1.99 Å, 1 Mn at 2.70 Å
Mn ×1 at 0.3095 0.3647 0.9039; neighbours 4 O at 1.84–2.49 Å, 2 F at 1.92 Å
Mn ×1 at 0.8194 0.1908 0.1698; neighbours 3 O at 1.86–1.93 Å, 2 F at 1.91–2.05 Å
Mn ×1 at 0.9017 0.6391 0.6673; neighbours 5 O at 1.86–2.08 Å, 2 Mn at 2.77 Å
Mn ×1 at 0.1486 0.8779 0.8188; neighbours 5 O at 1.79–1.97 Å, 1 F at 2.04 Å, 2 Mn at 2.74–2.79 Å
Mn ×1 at 0.0496 0.2718 0.5606; neighbours 5 O at 1.79–1.89 Å, 2 Mn at 2.70–2.77 Å
Mn ×1 at 0.4137 0.8897 0.4009; neighbours 5 O at 1.85–2.10 Å, 1 Mn at 2.81 Å
Mn ×1 at 0.5110 0.8373 0.0311; neighbours 5 O at 1.88–2.06 Å, 1 F at 2.35 Å, 2 Mn at 2.74–2.81 Å
O ×1 at 0.9264 0.0846 0.7322; neighbours 3 Mn at 1.88–1.90 Å
O ×1 at 0.4193 0.0271 0.8289; neighbours 4 Mn at 1.86–2.49 Å
O ×1 at 0.3658 0.1406 0.4956; neighbours 3 Mn at 1.82–1.96 Å
O ×1 at 0.3437 0.6769 0.9238; neighbours 3 Mn at 1.86–2.29 Å, 1 Ca at 2.47 Å
O ×1 at 0.0757 0.4058 0.7522; neighbours 3 Mn at 1.85–1.90 Å
O ×1 at 0.8688 0.7491 0.8918; neighbours 3 Mn at 1.87–2.06 Å, 1 Ca at 2.55 Å
O ×1 at 0.8777 0.1590 0.4143; neighbours 3 Mn at 1.89–1.93 Å
O ×1 at 0.2152 0.7812 0.6042; neighbours 3 Mn at 1.79–2.08 Å
O ×1 at 0.9578 0.5038 0.4626; neighbours 2 Mn at 1.79–1.86 Å, 1 Ca at 2.22 Å
O ×1 at 0.0627 0.3533 0.1059; neighbours 2 Mn at 1.84–1.86 Å, 1 Ca at 2.30 Å
O ×1 at 0.7075 0.8435 0.5515; neighbours 3 Mn at 1.79–2.10 Å
O ×1 at 0.4172 0.7007 0.2510; neighbours 2 Mn at 1.85–1.88 Å, 2 Ca at 2.41–3.13 Å
O ×1 at 0.6136 0.9906 0.1922; neighbours 3 Mn at 1.90–1.93 Å, 1 Ca at 2.93 Å
F ×1 at 0.5691 0.3494 0.6902; neighbours 2 Mn at 1.94–1.99 Å
F ×1 at 0.5856 0.3374 0.0337; neighbours 2 Mn at 1.91 Å
F ×1 at 0.0776 0.9654 0.0732; neighbours 3 Mn at 2.04–2.35 Å, 1 Ca at 2.36 Å
Volume 285.7 Å³ per formula unit, formation energy -5041 kJ/mol

### K2ZnH8N4
Space group P2_1/c (No. 14), 60 atoms in the conventional cell
Cell: a = 7.318 Å, b = 6.768 Å, c = 13.186 Å, β = 103.60 °
K ×4 at 0.9091 0.8624 0.6038; neighbours 6 N at 2.77–3.32 Å
K ×4 at 0.4057 0.8487 0.5992; neighbours 6 N at 2.83–3.27 Å
Zn ×4 at 0.7978 0.7898 0.8468; neighbours 4 N at 2.03–2.06 Å
H ×4 at 0.1541 0.7775 0.8910; neighbours 1 N at 1.02 Å
H ×4 at 0.0967 0.9082 0.9792; neighbours 1 N at 1.02 Å
H ×4 at 0.6150 0.8968 0.9785; neighbours 1 N at 1.02 Å
H ×4 at 0.4831 0.7544 0.8953; neighbours 1 N at 1.02 Å
H ×4 at 0.8823 0.5197 0.7213; neighbours 1 N at 1.02 Å
H ×4 at 0.6605 0.5116 0.7051; neighbours 1 N at 1.02 Å
H ×4 at 0.5906 0.0703 0.7539; neighbours 1 N at 1.02 Å
H ×4 at 0.7964 0.1475 0.7575; neighbours 1 N at 1.02 Å
N ×4 at 0.0645 0.7783 0.9397; neighbours 2 H at 1.02 Å, 1 Zn at 2.05 Å, 3 K at 2.83–2.99 Å
N ×4 at 0.6145 0.7619 0.9435; neighbours 2 H at 1.02 Å, 1 Zn at 2.06 Å, 3 K at 2.77–2.93 Å
N ×4 at 0.7800 0.5357 0.7614; neighbours 2 H at 1.02 Å, 1 Zn at 2.04 Å, 3 K at 2.80–3.32 Å
N ×4 at 0.7189 0.0210 0.7477; neighbours 2 H at 1.02 Å, 1 Zn at 2.03 Å, 3 K at 2.82–3.27 Å
Volume 158.7 Å³ per formula unit, formation energy -546 kJ/mol

### Sc2CoCu
Space group Fm-3m (No. 225), 16 atoms in the conventional cell
Cell: a = 6.375 Å
Sc ×8 at 0.7500 0.2500 0.7500; neighbours 4 Cu at 2.76 Å, 4 Co at 2.76 Å, 6 Sc at 3.19 Å
Co ×4 at 0.0000 0.0000 0.0000; neighbours 8 Sc at 2.76 Å, 6 Cu at 3.19 Å
Cu ×4 at 0.0000 0.5000 0.0000; neighbours 8 Sc at 2.76 Å, 6 Co at 3.19 Å
Volume 64.8 Å³ per formula unit, formation energy -118 kJ/mol
Same arrangement of atoms: Sc2RhNi, Ta2FeRu, CsRb2Bi, Zr2TcPd

### Na8Ca3GeP6O24
Space group P3 (No. 143), 126 atoms in the conventional cell
Cell: a = 9.002 Å, c = 21.923 Å
Na ×3 at 0.0118 0.6645 0.2308; neighbours 6 O at 2.22–3.00 Å
Na ×3 at 0.0296 0.3456 0.7354; neighbours 7 O at 2.19–3.05 Å
Na ×3 at 0.6386 0.0009 0.5836; neighbours 8 O at 2.25–2.78 Å
Na ×3 at 0.6301 0.6312 0.0873; neighbours 7 O at 2.34–2.69 Å
Na ×3 at 0.2976 0.3376 0.9107; neighbours 7 O at 2.35–2.58 Å
Na ×3 at 0.3313 0.9731 0.4036; neighbours 5 O at 2.29–2.47 Å
Na ×1 at 0.3333 0.6667 0.4893; neighbours 6 O at 2.35–2.44 Å
Na ×1 at 0.3333 0.6667 0.9905; neighbours 6 O at 2.27–2.65 Å
Na ×1 at 0.0000 0.0000 0.8274; neighbours 6 O at 2.48–2.63 Å
Na ×1 at 0.0000 0.0000 0.3353; neighbours 6 O at 2.46–2.69 Å
Na ×1 at 0.6667 0.3333 0.1680; neighbours 6 O at 2.29–2.60 Å
Na ×1 at 0.6667 0.3333 0.6713; neighbours 6 O at 2.38–2.73 Å
Ca ×1 at 0.3333 0.6667 0.3386; neighbours 6 O at 2.30 Å
Ca ×1 at 0.3333 0.6667 0.8397; neighbours 6 O at 2.26–2.31 Å
Ca ×1 at 0.3333 0.6667 0.6423; neighbours 6 O at 2.40 Å
Ca ×1 at 0.3333 0.6667 0.1402; neighbours 6 O at 2.27–2.40 Å
Ca ×1 at 0.0000 0.0000 0.6810; neighbours 6 O at 2.21–2.36 Å
Ca ×1 at 0.0000 0.0000 0.1884; neighbours 6 O at 2.23–2.32 Å
Ca ×1 at 0.6667 0.3333 0.0209; neighbours 6 O at 2.23–2.32 Å
Ca ×1 at 0.6667 0.3333 0.5214; neighbours 6 O at 2.25–2.42 Å
Ca ×1 at 0.6667 0.3333 0.3196; neighbours 6 O at 2.40–2.42 Å
Ge ×1 at 0.0000 0.0000 0.9775; neighbours 6 O at 1.83–2.00 Å
Ge ×1 at 0.0000 0.0000 0.4904; neighbours 6 O at 1.87 Å
Ge ×1 at 0.6667 0.3333 0.8283; neighbours 6 O at 1.88–1.91 Å
P ×3 at 0.6449 0.6517 0.2472; neighbours 4 O at 1.53–1.56 Å
P ×3 at 0.6453 0.0000 0.7577; neighbours 4 O at 1.52–1.58 Å
P ×3 at 0.2893 0.9916 0.5850; neighbours 4 O at 1.52–1.56 Å
P ×3 at 0.2771 0.2921 0.0736; neighbours 4 O at 1.50–1.60 Å
P ×3 at 0.9531 0.3167 0.9215; neighbours 4 O at 1.49–1.58 Å
P ×3 at 0.9776 0.6597 0.4285; neighbours 4 O at 1.52–1.58 Å
O ×3 at 0.5224 0.5865 0.3020; neighbours 1 P at 1.53 Å, 1 Ca at 2.30 Å, 2 Na at 2.42–2.51 Å
O ×3 at 0.5977 0.8697 0.8089; neighbours 1 P at 1.52 Å, 1 Ca at 2.26 Å, 2 Na at 2.35–2.55 Å
O ×3 at 0.0876 0.6133 0.7032; neighbours 1 P at 1.53 Å, 3 Na at 2.31–2.91 Å, 1 Ca at 2.42 Å
O ×3 at 0.0948 0.4678 0.1902; neighbours 1 P at 1.56 Å, 1 Ca at 2.27 Å, 3 Na at 2.41–3.00 Å
O ×3 at 0.1797 0.9254 0.6424; neighbours 1 P at 1.52 Å, 1 Ca at 2.21 Å, 2 Na at 2.31–2.61 Å
O ×3 at 0.1575 0.2218 0.1272; neighbours 1 P at 1.50 Å, 1 Ca at 2.23 Å, 2 Na at 2.53–2.68 Å
O ×3 at 0.8135 0.9937 0.0139; neighbours 1 P at 1.60 Å, 1 Ge at 1.83 Å, 1 Na at 2.58 Å
O ×3 at 0.8467 0.8098 0.5374; neighbours 1 P at 1.56 Å, 1 Ge at 1.88 Å, 1 Na at 2.73 Å
O ×3 at 0.9004 0.3384 0.9840; neighbours 1 P at 1.49 Å, 1 Ca at 2.23 Å, 1 Na at 2.40 Å
O ×3 at 0.9134 0.5559 0.4869; neighbours 1 P at 1.52 Å, 1 Na at 2.25 Å, 1 Ca at 2.25 Å
O ×3 at 0.4145 0.2523 0.3799; neighbours 1 P at 1.52 Å, 1 Na at 2.29 Å, 1 Ca at 2.40 Å
O ×3 at 0.4649 0.2009 0.8760; neighbours 1 P at 1.58 Å, 1 Ge at 1.91 Å, 1 Na at 2.49 Å
O ×3 at 0.3307 0.4762 0.4098; neighbours 1 P at 1.53 Å, 1 Ca at 2.31 Å, 3 Na at 2.39–2.45 Å
O ×3 at 0.3633 0.8840 0.9035; neighbours 1 P at 1.52 Å, 1 Ca at 2.31 Å, 3 Na at 2.43–2.65 Å
O ×3 at 0.3204 0.8473 0.5642; neighbours 1 P at 1.53 Å, 3 Na at 2.35–2.58 Å, 1 Ca at 2.40 Å
O ×3 at 0.3193 0.4757 0.0608; neighbours 1 P at 1.53 Å, 3 Na at 2.27–2.59 Å, 1 Ca at 2.40 Å
O ×3 at 0.9262 0.7614 0.7449; neighbours 1 P at 1.52 Å, 3 Na at 2.19–3.05 Å, 1 Ca at 2.36 Å
O ×3 at 0.0586 0.2185 0.2569; neighbours 1 P at 1.53 Å, 2 Na at 2.24–2.46 Å, 1 Ca at 2.32 Å
O ×3 at 0.9850 0.1594 0.9173; neighbours 1 P at 1.58 Å, 1 Ge at 2.00 Å, 3 Na at 2.45–2.54 Å
O ×3 at 0.0317 0.8547 0.4377; neighbours 1 P at 1.58 Å, 1 Ge at 1.87 Å, 2 Na at 2.47–2.69 Å
O ×3 at 0.7130 0.1550 0.0847; neighbours 1 P at 1.53 Å, 1 Ca at 2.32 Å, 3 Na at 2.34–2.69 Å
O ×3 at 0.6976 0.5410 0.5978; neighbours 1 P at 1.53 Å, 3 Na at 2.38–2.63 Å, 1 Ca at 2.42 Å
O ×3 at 0.7296 0.5420 0.2395; neighbours 1 P at 1.53 Å, 2 Na at 2.22–2.29 Å, 1 Ca at 2.42 Å
O ×3 at 0.6041 0.1457 0.7757; neighbours 1 P at 1.58 Å, 1 Ge at 1.88 Å, 2 Na at 2.43–2.73 Å
Volume 512.9 Å³ per formula unit, formation energy -10889 kJ/mol